# Crystal structures of CoH6N2Cl2 (calculated, ±7 meV/atom)

A) C2/m, 117.4 Å³ per formula unit, relative energy 1 meV/atom; a = 7.990 Å, b = 7.960 Å, c = 3.693 Å, β = 91.3 °
   Co (0.500, 0.000, 0.000): 2 N at 2.09 Å, 4 Cl at 2.51 Å
   H (0.310, 0.603, 0.139): 1 N at 1.02 Å
   H (0.311, 0.500, 0.760): 1 N at 1.01 Å
   N (0.739, 0.500, 0.989): 3 H at 1.01 Å, 1 Co at 2.09 Å
   Cl (0.500, 0.786, 0.500): 2 Co at 2.51 Å

B) Imma, 117.4 Å³ per formula unit, relative energy 0 meV/atom; a = 7.358 Å, b = 7.978 Å, c = 7.999 Å
   Co (0.500, 0.250, 0.747): 2 N at 2.09 Å, 4 Cl at 2.48–2.54 Å
   H (0.500, 0.569, 0.848): 1 N at 1.02 Å
   H (0.890, 0.057, 0.171): 1 N at 1.02 Å
   N (0.500, 0.512, 0.734): 3 H at 1.02 Å, 1 Co at 2.09 Å
   Cl (0.258, 0.750, 0.036): 2 Co at 2.48–2.54 Å

---

# Crystal structures of CoH6PNO5

1) Pmn2_1, 116.2 Å³ per formula unit, energy above the lowest 0 meV/atom
   Co: 6 O at 2.05–2.19 Å
   P: 4 O at 1.51–1.56 Å
   H: 0 to 1 N at 1.03 Å, 0 to 1 O at 0.97 Å
   N: 4 H at 1.03 Å
   O: 0 to 1 P at 1.51–1.56 Å, 0 to 2 Co at 2.05–2.19 Å, 0 to 2 H at 0.97 Å
2) Pnma, 116.1 Å³ per formula unit, energy above the lowest 0 meV/atom
   Co: 6 O at 2.05–2.19 Å
   P: 4 O at 1.51–1.56 Å
   H: 0 to 1 O at 0.97 Å, 0 to 1 N at 1.03–1.04 Å
   N: 4 H at 1.03–1.04 Å
   O: 0 to 2 H at 0.97 Å, 0 to 2 Co at 2.05–2.19 Å, 0 to 1 P at 1.51–1.56 Å